Crystal structure (calculated, ±0.03 eV/atom)

### Ga10Si2O19
Space group Cmc2_1 (No. 36), 124 atoms in the conventional cell
Cell: a = 6.099 Å, b = 30.564 Å, c = 7.764 Å
Ga ×4 at 0.0000 0.5335 0.6585; neighbours 4 O at 1.81–1.85 Å
Ga ×4 at 0.0000 0.6041 0.3400; neighbours 4 O at 1.81–1.91 Å
Ga ×4 at 0.0000 0.6404 0.7904; neighbours 5 O at 1.78–2.35 Å
Ga ×4 at 0.0000 0.7167 0.1686; neighbours 5 O at 1.89–2.06 Å
Ga ×8 at 0.7555 0.8084 0.9881; neighbours 6 O at 1.94–2.05 Å
Ga ×4 at 0.0000 0.8984 0.8427; neighbours 4 O at 1.79–1.89 Å
Ga ×8 at 0.2580 0.9413 0.5107; neighbours 6 O at 1.90–2.16 Å
Ga ×4 at 0.0000 0.9748 0.1813; neighbours 4 O at 1.78–1.94 Å
Si ×4 at 0.0000 0.7412 0.8079; neighbours 5 O at 1.68–1.99 Å
Si ×4 at 0.0000 0.8783 0.2252; neighbours 4 O at 1.60–1.67 Å
O ×4 at 0.0000 0.5213 0.0711; neighbours 3 Ga at 1.81–1.92 Å
O ×4 at 0.0000 0.5891 0.5658; neighbours 3 Ga at 1.81–2.35 Å
O ×4 at 0.0000 0.5984 0.9490; neighbours 3 Ga at 1.78–1.97 Å
O ×4 at 0.0000 0.6667 0.3470; neighbours 4 Ga at 1.91–2.06 Å
O ×4 at 0.0000 0.6953 0.9324; neighbours 1 Si at 1.70 Å, 2 Ga at 1.95–2.01 Å
O ×4 at 0.0000 0.7158 0.6126; neighbours 1 Si at 1.70 Å, 2 Ga at 1.98 Å
O ×4 at 0.0000 0.7692 0.0397; neighbours 3 Ga at 1.89–1.95 Å, 1 Si at 1.99 Å
O ×8 at 0.2384 0.7681 0.7886; neighbours 1 Si at 1.68 Å, 2 Ga at 1.91–1.98 Å
O ×8 at 0.7802 0.8474 0.1946; neighbours 1 Si at 1.66 Å, 2 Ga at 1.90–2.01 Å
O ×4 at 0.0000 0.8407 0.8925; neighbours 3 Ga at 1.81–1.94 Å
O ×4 at 0.0000 0.8996 0.4135; neighbours 1 Si at 1.60 Å, 2 Ga at 2.16 Å
O ×8 at 0.2490 0.9136 0.7359; neighbours 3 Ga at 1.79–1.94 Å
O ×4 at 0.0000 0.9174 0.0744; neighbours 1 Si at 1.67 Å, 2 Ga at 1.89–1.94 Å
O ×8 at 0.2546 0.9682 0.2902; neighbours 3 Ga at 1.78–1.90 Å
O ×4 at 0.0000 0.9748 0.5663; neighbours 3 Ga at 1.78–1.93 Å
Volume 361.8 Å³ per formula unit, formation energy -2.363 eV/atom